# Relaxed crystal structures (calculated, ±4 kJ/mol per atom)

### MgTi3O6
Space group C2 (No. 5), 20 atoms in the conventional cell
Cell: a = 10.202 Å, b = 5.856 Å, c = 5.723 Å, β = 91.97 °
Mg ×2; neighbours 4 O at 1.95 Å
Ti ×4; neighbours 4 O at 1.85–2.01 Å
Ti ×2; neighbours 4 O at 1.80–1.82 Å
O ×4; neighbours 2 Ti at 1.80–1.86 Å
O ×4; neighbours 2 Ti at 1.85–2.01 Å, 1 Mg at 1.95 Å
O ×4; neighbours 2 Ti at 1.82–2.01 Å, 1 Mg at 1.96 Å
Volume 170.8 Å³ per formula unit, formation energy -2793 kJ/mol

### Mo10Sb2O31
Space group Pma2 (No. 28), 86 atoms in the conventional cell
Cell: a = 20.035 Å, b = 8.038 Å, c = 7.188 Å
Sb ×2; neighbours 3 O at 1.91–2.07 Å
Sb ×2; neighbours 3 O at 1.92–2.05 Å
Mo ×4; neighbours 6 O at 1.70–2.34 Å
Mo ×4; neighbours 6 O at 1.70–2.34 Å
Mo ×4; neighbours 6 O at 1.70–2.34 Å
Mo ×2; neighbours 6 O at 1.71–2.33 Å
Mo ×2; neighbours 6 O at 1.71–2.31 Å
Mo ×4; neighbours 6 O at 1.70–2.33 Å
O ×4; neighbours 2 Mo at 1.93–1.94 Å
O ×4; neighbours 2 Mo at 1.86 Å
O ×4; neighbours 2 Mo at 2.05 Å, 1 Sb at 2.07 Å
O ×4; neighbours 2 Mo at 1.80–2.00 Å
O ×4; neighbours 2 Mo at 1.93 Å
O ×4; neighbours 2 Mo at 1.87–1.89 Å
O ×4; neighbours 2 Mo at 1.70–2.34 Å
O ×2; neighbours 2 Mo at 1.71–2.31 Å
O ×2; neighbours 2 Mo at 1.71–2.33 Å
O ×4; neighbours 2 Mo at 1.70–2.34 Å
O ×4; neighbours 2 Mo at 1.70–2.34 Å
O ×4; neighbours 2 Mo at 1.86–1.90 Å
O ×4; neighbours 2 Mo at 2.05 Å, 1 Sb at 2.05 Å
O ×2; neighbours 2 Sb at 1.91 Å
O ×4; neighbours 2 Mo at 1.79–1.99 Å
O ×4; neighbours 2 Mo at 1.70–2.33 Å
O ×4; neighbours 2 Mo at 1.86 Å
Volume 578.8 Å³ per formula unit, formation energy -7987 kJ/mol

### Sr2CrO4
Space group I4/mmm (No. 139), 14 atoms in the conventional cell
Cell: a = 3.771 Å, c = 12.545 Å
Sr ×4; neighbours 9 O at 2.48–2.67 Å
Cr ×2; neighbours 6 O at 1.89–1.97 Å
O ×4; neighbours 1 Cr at 1.97 Å, 5 Sr at 2.48–2.67 Å
O ×4; neighbours 2 Cr at 1.89 Å, 4 Sr at 2.62 Å
Volume 89.2 Å³ per formula unit, formation energy -1893 kJ/mol

### HoScS3
Space group Pnma (No. 62), 20 atoms in the conventional cell
Cell: a = 6.960 Å, b = 9.423 Å, c = 6.328 Å
Ho ×4; neighbours 8 S at 2.70–3.36 Å
Sc ×4; neighbours 6 S at 2.51–2.55 Å
S ×8; neighbours 2 Sc at 2.51–2.55 Å, 3 Ho at 2.74–3.36 Å
S ×4; neighbours 2 Sc at 2.55 Å, 2 Ho at 2.70 Å
Volume 103.8 Å³ per formula unit, formation energy -1118 kJ/mol

### CrThI2O10
Space group P2_12_12_1 (No. 19), 56 atoms in the conventional cell
Cell: a = 7.362 Å, b = 9.358 Å, c = 11.899 Å
Th ×4; neighbours 9 O at 2.35–2.67 Å
Cr ×4; neighbours 4 O at 1.62–1.67 Å
I ×4; neighbours 3 O at 1.79 Å
I ×4; neighbours 3 O at 1.80–1.82 Å
O ×4; neighbours 1 I at 1.79 Å, 1 Th at 2.41 Å
O ×4; neighbours 1 I at 1.80 Å, 1 Th at 2.41 Å
O ×4; neighbours 1 Cr at 1.67 Å, 1 Th at 2.67 Å
O ×4; neighbours 1 Cr at 1.67 Å, 1 Th at 2.37 Å
O ×4; neighbours 1 Cr at 1.62 Å
O ×4; neighbours 1 Cr at 1.65 Å, 1 Th at 2.53 Å
O ×4; neighbours 1 I at 1.79 Å, 1 Th at 2.36 Å
O ×4; neighbours 1 I at 1.82 Å, 1 Th at 2.42 Å
O ×4; neighbours 1 I at 1.80 Å, 1 Th at 2.52 Å
O ×4; neighbours 1 I at 1.81 Å, 1 Th at 2.35 Å
Volume 204.9 Å³ per formula unit, formation energy -2101 kJ/mol

### Mn3Te
Space group P6_3/mmc (No. 194), 8 atoms in the conventional cell
Cell: a = 5.772 Å, c = 4.666 Å
Mn ×6; neighbours 8 Mn at 2.75–3.02 Å, 4 Te at 2.89–2.91 Å
Te ×2; neighbours 12 Mn at 2.89–2.91 Å
Volume 67.3 Å³ per formula unit, formation energy 27 kJ/mol